Crystal structures (calculated, from a machine-learned potential, ±5 kJ/mol per atom)

### BaCa2Co2N4
Space group Pna2_1 (No. 33), 36 atoms in the conventional cell
Cell: a = 11.634 Å, b = 7.749 Å, c = 8.865 Å
Ba ×4 at 0.3257 0.7871 0.2621; neighbours 4 N at 2.72–2.87 Å
Ca ×4 at 0.3568 0.8584 0.8556; neighbours 4 N at 2.35–2.55 Å
Ca ×4 at 0.3795 0.3331 0.1111; neighbours 4 N at 2.37–2.42 Å
Co ×4 at 0.4562 0.9610 0.5692; neighbours 2 N at 1.64–1.67 Å
Co ×4 at 0.0243 0.9420 0.9130; neighbours 2 N at 1.65 Å
N ×4 at 0.4008 0.0325 0.0664; neighbours 1 Co at 1.67 Å, 2 Ca at 2.36 Å, 1 Ba at 2.72 Å
N ×4 at 0.8405 0.0548 0.3548; neighbours 1 Co at 1.66 Å, 2 Ca at 2.37–2.39 Å, 1 Ba at 2.78 Å
N ×4 at 0.6775 0.1075 0.0726; neighbours 1 Co at 1.64 Å, 2 Ca at 2.42–2.55 Å, 1 Ba at 2.87 Å
N ×4 at 0.0964 0.1122 0.4985; neighbours 1 Co at 1.65 Å, 2 Ca at 2.35–2.40 Å, 1 Ba at 2.85 Å
Volume 199.8 Å³ per formula unit, formation energy -79 kJ/mol

---

### Ba4CaCo8Nd3O22
Space group C2 (No. 5), 76 atoms in the conventional cell
Cell: a = 7.750 Å, b = 15.730 Å, c = 8.454 Å, β = 117.16 °
Ba ×4 at 0.7492 0.1244 0.0037; neighbours 12 O at 2.74–3.08 Å
Ba ×4 at 0.7517 0.3755 0.0002; neighbours 12 O at 2.74–3.05 Å
Ca ×2 at 0.0000 0.1316 0.5000; neighbours 10 O at 2.52–2.76 Å
Nd ×2 at 0.5000 0.1336 0.5000; neighbours 10 O at 2.49–2.64 Å
Nd ×2 at 0.0000 0.3651 0.5000; neighbours 10 O at 2.49–2.68 Å
Nd ×2 at 0.5000 0.3659 0.5000; neighbours 10 O at 2.50–2.58 Å
Co ×4 at 0.6275 0.0005 0.2547; neighbours 5 O at 1.87–1.92 Å
Co ×4 at 0.1238 0.0014 0.2548; neighbours 5 O at 1.82–2.11 Å
Co ×4 at 0.1252 0.2485 0.2521; neighbours 6 O at 1.87–2.12 Å
Co ×4 at 0.6275 0.2483 0.2524; neighbours 6 O at 1.87–2.19 Å
O ×4 at 0.9186 0.4999 0.3120; neighbours 2 Co at 1.89–2.11 Å, 2 Nd at 2.54 Å, 2 Ba at 3.05–3.08 Å
O ×4 at 0.3913 0.4982 0.3064; neighbours 2 Co at 1.89–2.04 Å, 1 Nd at 2.54 Å, 1 Ca at 2.56 Å, 2 Ba at 3.01 Å
O ×4 at 0.1490 0.1158 0.2923; neighbours 2 Co at 1.82–2.11 Å, 1 Nd at 2.49 Å, 1 Ca at 2.52 Å, 2 Ba at 2.94 Å
O ×4 at 0.6399 0.1181 0.2870; neighbours 2 Co at 1.87–2.06 Å, 1 Nd at 2.50 Å, 1 Ca at 2.55 Å, 2 Ba at 2.88 Å
O ×4 at 0.8560 0.3823 0.7109; neighbours 2 Co at 1.88–2.12 Å, 2 Nd at 2.51 Å, 2 Ba at 2.90 Å
O ×4 at 0.3510 0.3860 0.7042; neighbours 2 Co at 1.84–2.19 Å, 2 Nd at 2.49 Å, 2 Ba at 2.95–2.97 Å
O ×2 at 0.0000 0.4996 0.0000; neighbours 2 Co at 1.92 Å, 4 Ba at 2.74 Å
O ×2 at 0.5000 0.4998 0.0000; neighbours 2 Co at 1.92 Å, 4 Ba at 2.76 Å
O ×4 at 0.3821 0.2502 0.2634; neighbours 2 Co at 1.95 Å, 2 Nd at 2.54 Å, 2 Ba at 2.80–2.82 Å
O ×4 at 0.8842 0.2519 0.2689; neighbours 2 Co at 1.93 Å, 1 Nd at 2.49 Å, 1 Ca at 2.57 Å, 2 Ba at 2.81–2.83 Å
O ×4 at 0.2592 0.2523 0.4998; neighbours 2 Co at 1.87 Å, 3 Nd at 2.58–2.68 Å, 1 Ca at 2.76 Å
O ×2 at 0.5000 0.2515 0.0000; neighbours 2 Co at 1.90 Å, 4 Ba at 2.76 Å
O ×2 at 0.0000 0.2477 0.0000; neighbours 2 Co at 1.90 Å, 4 Ba at 2.76–2.78 Å
Volume 458.5 Å³ per formula unit, formation energy -8179 kJ/mol

---

### BaCaCo4O12
Space group P4/m (No. 83), 18 atoms in the conventional cell
Cell: a = 5.395 Å, c = 7.460 Å
Ba ×1 at 0.0000 0.0000 0.0000; neighbours 12 O at 2.70–2.77 Å
Ca ×1 at 0.5000 0.5000 0.5000; neighbours 12 O at 2.57–2.70 Å
Co ×4 at 0.5000 0.0000 0.7480; neighbours 6 O at 1.80–2.02 Å
O ×8 at 0.7282 0.7581 0.2615; neighbours 2 Co at 1.80–2.02 Å, 1 Ca at 2.57 Å, 1 Ba at 2.77 Å
O ×2 at 0.5000 0.0000 0.5000; neighbours 2 Co at 1.85 Å, 2 Ca at 2.70 Å
O ×2 at 0.5000 0.0000 0.0000; neighbours 2 Co at 1.88 Å, 2 Ba at 2.70 Å
Volume 217.1 Å³ per formula unit, formation energy -1807 kJ/mol